Relaxed crystal structures (calculated, ±5 kJ/mol per atom)

SnP2O7
Space group P2_1/c (No. 14), 40 atoms in the conventional cell
Cell: a = 8.118 Å, b = 5.187 Å, c = 13.342 Å, β = 109.00 °
Sn ×4; neighbours 6 O at 2.00–2.02 Å
P ×4; neighbours 4 O at 1.50–1.59 Å
P ×4; neighbours 4 O at 1.50–1.59 Å
O ×4; neighbours 1 P at 1.52 Å, 1 Sn at 2.01 Å
O ×4; neighbours 2 P at 1.59 Å
O ×4; neighbours 1 P at 1.51 Å, 1 Sn at 2.01 Å
O ×4; neighbours 1 P at 1.51 Å, 1 Sn at 2.00 Å
O ×4; neighbours 1 P at 1.52 Å, 1 Sn at 2.01 Å
O ×4; neighbours 1 P at 1.50 Å, 1 Sn at 2.02 Å
O ×4; neighbours 1 P at 1.50 Å, 1 Sn at 2.00 Å
Volume 132.8 Å³ per formula unit, formation energy −2278 kJ/mol

Mg6CeSn
Space group Pm (No. 6), 8 atoms in the conventional cell
Cell: a = 6.267 Å, b = 4.965 Å, c = 6.588 Å, β = 106.21 °
Ce ×1; neighbours 2 Sn at 3.12–3.25 Å, 12 Mg at 3.28–4.14 Å, 2 Ce at 4.97 Å
Mg ×1; neighbours 8 Mg at 3.13–3.47 Å, 1 Sn at 3.20 Å, 2 Ce at 3.28–3.34 Å
Mg ×1; neighbours 8 Mg at 3.02–3.26 Å, 2 Sn at 3.23–3.38 Å, 2 Ce at 3.68–4.14 Å
Mg ×1; neighbours 2 Sn at 2.94 Å, 7 Mg at 3.08–3.51 Å, 2 Ce at 3.29 Å
Mg ×1; neighbours 7 Mg at 3.08–3.40 Å, 2 Sn at 3.39 Å, 2 Ce at 3.39 Å
Mg ×1; neighbours 9 Mg at 3.15–3.51 Å, 2 Sn at 3.27 Å, 2 Ce at 3.50 Å
Mg ×1; neighbours 9 Mg at 3.02–3.31 Å, 2 Ce at 3.33 Å
Sn ×1; neighbours 9 Mg at 2.94–3.39 Å, 2 Ce at 3.12–3.25 Å
Volume 196.9 Å³ per formula unit, formation energy −113 kJ/mol

KNaTi2P2O10
Space group Pna2_1 (No. 33), 64 atoms in the conventional cell
Cell: a = 12.709 Å, b = 6.283 Å, c = 10.585 Å
K ×4; neighbours 9 O at 2.73–3.13 Å
Na ×4; neighbours 8 O at 2.51–3.02 Å
Ti ×4; neighbours 6 O at 1.73–2.15 Å
Ti ×4; neighbours 6 O at 1.74–2.09 Å
P ×4; neighbours 4 O at 1.52–1.54 Å
P ×4; neighbours 4 O at 1.52–1.55 Å
O ×4; neighbours 2 Ti at 1.73–2.09 Å, 1 Na at 2.51 Å, 1 K at 3.08 Å
O ×4; neighbours 1 P at 1.53 Å, 1 Ti at 2.00 Å, 1 Na at 2.57 Å, 1 K at 2.74 Å
O ×4; neighbours 2 Ti at 1.74–2.00 Å, 1 Na at 2.54 Å, 1 K at 2.74 Å
O ×4; neighbours 1 P at 1.54 Å, 1 Ti at 1.95 Å, 1 K at 3.06 Å
O ×4; neighbours 1 P at 1.55 Å, 1 Ti at 1.95 Å, 1 K at 2.87 Å, 1 Na at 3.02 Å
O ×4; neighbours 1 P at 1.54 Å, 1 Ti at 1.97 Å, 1 Na at 2.64 Å, 1 K at 2.97 Å
O ×4; neighbours 1 P at 1.54 Å, 1 Ti at 2.03 Å, 1 Na at 2.76 Å, 1 K at 2.97 Å
O ×4; neighbours 1 P at 1.52 Å, 1 Ti at 2.15 Å, 1 K at 2.73 Å, 1 Na at 2.76 Å
O ×4; neighbours 1 P at 1.53 Å, 1 Ti at 2.00 Å, 1 Na at 2.52 Å, 1 K at 3.13 Å
O ×4; neighbours 1 P at 1.52 Å, 1 Ti at 1.94 Å
Volume 211.3 Å³ per formula unit, formation energy −4444 kJ/mol